Crystal structures (calculated, ±0.05 eV per atom)

Na2MgCu4Nb2S8
Space group Pm (No. 6), 17 atoms in the conventional cell
Cell: a = 5.544 Å, b = 7.806 Å, c = 8.485 Å, β = 90.61 °
Na ×1 at 0.7258 0.0000 0.6979; neighbours 4 S at 2.90–3.20 Å
Na ×1 at 0.3498 0.5000 0.4091; neighbours 7 S at 2.82–3.30 Å
Mg ×1 at 0.6872 0.5000 0.0376; neighbours 3 S at 2.39–2.63 Å
Nb ×1 at 0.3037 0.0000 0.2303; neighbours 4 S at 2.23–2.34 Å, 3 Cu at 2.76 Å
Nb ×1 at 0.0957 0.5000 0.7655; neighbours 4 S at 2.28–2.60 Å, 1 Cu at 2.68 Å
Cu ×2 at 0.2842 0.7561 0.9950; neighbours 4 S at 2.27–2.38 Å, 1 Nb at 2.76 Å
Cu ×1 at 0.8065 0.0000 0.2296; neighbours 4 S at 2.30 Å, 1 Nb at 2.76 Å
Cu ×1 at 0.6128 0.5000 0.7452; neighbours 3 S at 2.32 Å, 1 Nb at 2.68 Å
S ×1 at 0.0696 0.0000 0.4428; neighbours 1 Nb at 2.23 Å, 1 Cu at 2.31 Å, 1 Na at 2.90 Å
S ×1 at 0.8803 0.5000 0.5346; neighbours 1 Nb at 2.28 Å, 1 Cu at 2.33 Å, 2 Na at 2.82–3.12 Å
S ×2 at 0.5598 0.7628 0.2118; neighbours 2 Cu at 2.31–2.38 Å, 1 Nb at 2.34 Å, 1 Mg at 2.63 Å, 1 Na at 2.90 Å
S ×2 at 0.3575 0.7354 0.7327; neighbours 2 Cu at 2.27–2.32 Å, 1 Nb at 2.36 Å, 2 Na at 2.92–3.30 Å
S ×1 at 0.1153 0.5000 0.0721; neighbours 2 Cu at 2.31 Å, 1 Mg at 2.39 Å, 1 Nb at 2.60 Å, 1 Na at 3.13 Å
S ×1 at 0.0497 0.0000 0.0117; neighbours 3 Cu at 2.30 Å, 1 Nb at 2.32 Å, 1 Na at 3.20 Å
Volume 367.1 Å³ per formula unit, formation energy -13.16 eV per formula unit

---

MgSb2O4
Space group P2_1/c (No. 14), 28 atoms in the conventional cell
Cell: a = 3.372 Å, b = 11.904 Å, c = 10.526 Å, β = 103.86 °
Mg ×4 at 0.4680 0.1951 0.3595; neighbours 5 O at 1.93–2.18 Å
Sb ×4 at 0.2281 0.4164 0.1173; neighbours 4 O at 2.03–2.34 Å
Sb ×4 at 0.8751 0.1361 0.0461; neighbours 4 O at 1.93–2.42 Å
O ×4 at 0.3804 0.3443 0.6770; neighbours 1 Mg at 1.93 Å, 2 Sb at 1.93–2.42 Å
O ×4 at 0.2549 0.8106 0.4383; neighbours 3 Sb at 2.03–2.34 Å, 1 Mg at 2.11 Å
O ×4 at 0.1708 0.4439 0.9239; neighbours 2 Sb at 2.03–2.12 Å, 1 Mg at 2.13 Å
O ×4 at 0.9816 0.7030 0.6113; neighbours 1 Sb at 2.00 Å, 2 Mg at 2.02–2.18 Å
Volume 102.6 Å³ per formula unit, formation energy -12.31 eV per formula unit

---

Yb3Tm
Space group P6_3/mmc (No. 194), 8 atoms in the conventional cell
Cell: a = 7.347 Å, c = 5.965 Å
Yb ×6 at 0.3390 0.1695 0.7500; neighbours 8 Yb at 3.61–3.74 Å, 4 Tm at 3.64–3.67 Å
Tm ×2 at 0.6667 0.3333 0.2500; neighbours 12 Yb at 3.64–3.67 Å
Volume 139.4 Å³ per formula unit, formation energy 0.33 eV per formula unit

---

MgPd2Cd
Space group I-4m2 (No. 119), 8 atoms in the conventional cell
Cell: a = 3.888 Å, c = 8.492 Å
Mg ×2 at 0.5000 0.5000 0.0000; neighbours 8 Pd at 2.75–2.88 Å, 4 Cd at 2.88 Å
Cd ×2 at 0.0000 0.5000 0.7500; neighbours 8 Pd at 2.75–2.88 Å, 4 Mg at 2.88 Å
Pd ×2 at 0.0000 0.0000 0.0000; neighbours 4 Mg at 2.75 Å, 4 Pd at 2.88 Å, 4 Cd at 2.88 Å
Pd ×2 at 0.5000 0.0000 0.7500; neighbours 4 Cd at 2.75 Å, 4 Pd at 2.88 Å, 4 Mg at 2.88 Å
Volume 64.2 Å³ per formula unit, formation energy -2.16 eV per formula unit

---

Mg2Ga
Space group P-62m (No. 189), 6 atoms in the conventional cell
Cell: a = 5.430 Å, c = 4.738 Å
Mg ×3 at 0.3483 0.0000 0.5000; neighbours 4 Ga at 2.96 Å, 8 Mg at 3.03–3.28 Å
Mg ×1 at 0.0000 0.0000 0.0000; neighbours 6 Mg at 3.03 Å, 6 Ga at 3.13 Å
Ga ×2 at 0.3333 0.6667 0.0000; neighbours 9 Mg at 2.96–3.13 Å
Volume 60.5 Å³ per formula unit, formation energy -0.18 eV per formula unit

---

LiMg6CeO8
Space group P4/mmm (No. 123), 16 atoms in the conventional cell
Cell: a = 4.377 Å, c = 8.809 Å
Li ×1 at 0.5000 0.5000 0.0000; neighbours 6 O at 2.19–2.33 Å
Ce ×1 at 0.0000 0.0000 0.0000; neighbours 6 O at 2.19–2.39 Å
Mg ×1 at 0.5000 0.5000 0.5000; neighbours 6 O at 2.07–2.19 Å
Mg ×1 at 0.0000 0.0000 0.5000; neighbours 6 O at 2.02–2.19 Å
Mg ×4 at 0.5000 0.0000 0.2670; neighbours 6 O at 2.05–2.35 Å
O ×2 at 0.5000 0.5000 0.2649; neighbours 5 Mg at 2.07–2.19 Å, 1 Li at 2.33 Å
O ×2 at 0.0000 0.0000 0.2712; neighbours 5 Mg at 2.02–2.19 Å, 1 Ce at 2.39 Å
O ×2 at 0.5000 0.0000 0.0000; neighbours 2 Li at 2.19 Å, 2 Ce at 2.19 Å, 2 Mg at 2.35 Å
O ×2 at 0.5000 0.0000 0.5000; neighbours 6 Mg at 2.05–2.19 Å
Volume 168.7 Å³ per formula unit, formation energy -47.33 eV per formula unit

---

NaMnCPO7
Space group P2_1/c (No. 14), 44 atoms in the conventional cell
Cell: a = 4.968 Å, b = 6.047 Å, c = 18.330 Å, β = 92.22 °
Na ×4 at 0.7930 0.9450 0.1374; neighbours 7 O at 2.23–2.77 Å
Mn ×4 at 0.2315 0.2592 0.0766; neighbours 6 O at 1.86–1.92 Å, 1 C at 2.34 Å
P ×4 at 0.2890 0.7602 0.0318; neighbours 4 O at 1.52–1.54 Å
C ×4 at 0.3496 0.2932 0.2010; neighbours 3 O at 1.21–1.33 Å, 1 Mn at 2.34 Å
O ×4 at 0.5889 0.8177 0.2351; neighbours 1 C at 1.21 Å, 1 Na at 2.23 Å
O ×4 at 0.1041 0.2592 0.1728; neighbours 1 C at 1.32 Å, 1 Mn at 1.90 Å, 1 Na at 2.52 Å
O ×4 at 0.5179 0.2975 0.1465; neighbours 1 C at 1.33 Å, 1 Mn at 1.89 Å, 1 Na at 2.54 Å
O ×4 at 0.1730 0.5624 0.0717; neighbours 1 P at 1.53 Å, 1 Mn at 1.86 Å
O ×4 at 0.2775 0.9497 0.0880; neighbours 1 P at 1.54 Å, 1 Mn at 1.90 Å, 2 Na at 2.60–2.68 Å
O ×4 at 0.5857 0.7332 0.0132; neighbours 1 P at 1.53 Å, 1 Mn at 1.91 Å, 1 Na at 2.77 Å
O ×4 at 0.8789 0.1884 0.0374; neighbours 1 P at 1.52 Å, 1 Mn at 1.92 Å, 1 Na at 2.40 Å
Volume 137.6 Å³ per formula unit, formation energy -22.21 eV per formula unit

---

Li3FeBAsO7
Space group P-1 (No. 2), 26 atoms in the conventional cell
Cell: a = 5.064 Å, b = 6.429 Å, c = 8.423 Å, α = 93.81 °, β = 95.92 °, γ = 93.93 °
Li ×2 at 0.7693 0.7208 0.9193; neighbours 3 O at 1.87–2.03 Å
Li ×2 at 0.2920 0.9365 0.7501; neighbours 4 O at 1.93–2.13 Å
Li ×2 at 0.3545 0.4697 0.7761; neighbours 4 O at 1.90–2.09 Å
Fe ×2 at 0.8106 0.2413 0.6809; neighbours 6 O at 1.98–2.06 Å
B ×2 at 0.6973 0.2415 0.9523; neighbours 3 O at 1.35–1.40 Å
As ×2 at 0.7279 0.7372 0.5737; neighbours 4 O at 1.67–1.68 Å
O ×2 at 0.3826 0.7313 0.9006; neighbours 1 B at 1.35 Å, 3 Li at 1.91–1.95 Å
O ×2 at 0.9562 0.2684 0.9133; neighbours 1 B at 1.39 Å, 1 Li at 1.87 Å, 1 Fe at 2.01 Å
O ×2 at 0.5149 0.1954 0.8156; neighbours 1 B at 1.40 Å, 2 Li at 1.96–2.02 Å, 1 Fe at 1.99 Å
O ×2 at 0.9093 0.9435 0.6727; neighbours 1 As at 1.68 Å, 1 Li at 1.98 Å, 1 Fe at 2.01 Å
O ×2 at 0.7287 0.5505 0.7048; neighbours 1 As at 1.68 Å, 2 Li at 2.03–2.09 Å, 1 Fe at 2.06 Å
O ×2 at 0.4091 0.7947 0.5349; neighbours 1 As at 1.68 Å, 1 Fe at 2.02 Å, 1 Li at 2.13 Å
O ×2 at 0.1415 0.3396 0.5926; neighbours 1 As at 1.67 Å, 1 Li at 1.90 Å, 1 Fe at 1.98 Å
Volume 135.7 Å³ per formula unit, formation energy -27.60 eV per formula unit

Crystal structures (±5 kJ/mol per atom)

### Ba2DyWO6
Space group Fm-3m (No. 225), 40 atoms in the conventional cell
Cell: a = 8.380 Å
Ba ×8 at 0.2500 0.2500 0.7500
Dy ×4 at 0.5000 0.0000 0.0000
W ×4 at 0.0000 0.5000 0.5000
O ×24 at 0.7656 0.5000 0.5000
Volume 147.1 Å³ per formula unit, formation energy -3029 kJ/mol
Same arrangement of atoms: Rb2HgYF6, Rb2TlBiBr6, Ba2PrPaO6, Rb2NaYI6

### Ba4Y2O7
Space group P2_1/c (No. 14), 78 atoms in the conventional cell
Cell: a = 18.779 Å, b = 10.869 Å, c = 7.152 Å, β = 92.39 °
Ba ×4 at 0.5816 0.3574 0.9081
Ba ×4 at 0.5832 0.6946 0.8027
Ba ×4 at 0.7499 0.9467 0.6397
Ba ×4 at 0.7482 0.3009 0.5856
Ba ×4 at 0.9148 0.7797 0.0010
Ba ×4 at 0.9304 0.4180 0.8254
Y ×4 at 0.5792 0.0052 0.8756
Y ×4 at 0.7511 0.6193 0.6402
Y ×4 at 0.9119 0.0881 0.8342
O ×4 at 0.5116 0.1384 0.0215
O ×4 at 0.5590 0.9225 0.6064
O ×4 at 0.6519 0.1465 0.7662
O ×4 at 0.6499 0.6350 0.4854
O ×4 at 0.7777 0.7397 0.8762
O ×4 at 0.6981 0.4835 0.8142
O ×4 at 0.8353 0.5025 0.5468
O ×4 at 0.8388 0.2428 0.8369
O ×4 at 0.8904 0.9542 0.6198
O ×4 at 0.0074 0.7030 0.7962
O ×2 at 0.0000 0.5000 0.5000
Volume 243.1 Å³ per formula unit, formation energy -4025 kJ/mol

### Pb3VN3
Space group P6_3 (No. 173), 14 atoms in the conventional cell
Cell: a = 9.005 Å, c = 4.500 Å
V ×2 at 0.6667 0.3333 0.7901
Pb ×6 at 0.9045 0.6000 0.2540
N ×6 at 0.8894 0.4718 0.7328
Volume 158.1 Å³ per formula unit, formation energy 225 kJ/mol

### MgMoW3Te4Se2S2
Space group R3m (No. 160), 39 atoms in the conventional cell
Cell: a = 3.350 Å, c = 88.326 Å
Mg ×3 at 0.3333 0.6667 0.1665
Te ×3 at 0.3333 0.6667 0.3505
Te ×3 at 0.3333 0.6667 0.2015
Te ×3 at 0.3333 0.6667 0.3927
Te ×3 at 0.3333 0.6667 0.2439
Mo ×3 at 0.0000 0.0000 0.3716
W ×3 at 0.3333 0.6667 0.4485
W ×3 at 0.3333 0.6667 0.2971
W ×3 at 0.0000 0.0000 0.2227
Se ×3 at 0.3333 0.6667 0.1338
Se ×3 at 0.0000 0.0000 0.4298
S ×3 at 0.0000 0.0000 0.3141
S ×3 at 0.0000 0.0000 0.2801
Volume 286.2 Å³ per formula unit, formation energy -480 kJ/mol

### GaN
Space group P1 (No. 1), 100 atoms in the conventional cell
Cell: a = 10.388 Å, b = 11.457 Å, c = 12.354 Å, α = 77.95 °, β = 89.01 °, γ = 87.77 °
Ga: neighbours 0 to 5 N at 1.85–2.28 Å, 0 to 1 Ga at 2.37–2.48 Å
N: neighbours 0 to 2 N at 1.10–1.58 Å, 0 to 5 Ga at 1.85–2.28 Å
Volume 28.7 Å³ per formula unit, formation energy 27 kJ/mol

### Nb2InC
Space group P6_3/mmc (No. 194), 8 atoms in the conventional cell
Cell: a = 3.173 Å, c = 14.246 Å
Nb ×4 at 0.6667 0.3333 0.9168
In ×2 at 0.6667 0.3333 0.2500
C ×2 at 0.0000 0.0000 0.0000
Volume 62.1 Å³ per formula unit, formation energy -218 kJ/mol
Same arrangement of atoms: Zr2InC, Ti2SnC, V2GaC, Nb2SnC

### Rb2Cu4H5S4O20
Space group P1 (No. 1), 35 atoms in the conventional cell
Cell: a = 7.760 Å, b = 8.086 Å, c = 8.745 Å, α = 89.56 °, β = 64.32 °, γ = 71.33 °
Rb ×1 at 0.5386 0.4827 0.9881
Rb ×1 at 0.4376 0.9525 0.5244
Cu ×1 at 0.8755 0.5847 0.1353
Cu ×1 at 0.1753 0.2234 0.1680
Cu ×1 at 0.1779 0.3934 0.8193
Cu ×1 at 0.9121 0.7898 0.8127
H ×1 at 0.5796 0.8122 0.1663
H ×1 at 0.1764 0.8743 0.2883
H ×1 at 0.9620 0.9806 0.5680
H ×1 at 0.6288 0.1931 0.7356
H ×1 at 0.5141 0.2882 0.5862
S ×1 at 0.1256 0.4783 0.4965
S ×1 at 0.8291 0.0588 0.1116
S ×1 at 0.1509 0.9141 0.9819
S ×1 at 0.8536 0.5036 0.4787
O ×1 at 0.1912 0.7858 0.0891
O ×1 at 0.2477 0.0468 0.9631
O ×1 at 0.8477 0.6347 0.3610
O ×1 at 0.6067 0.7043 0.2148
O ×1 at 0.1339 0.4192 0.0528
O ×1 at 0.2919 0.0540 0.2730
O ×1 at 0.1568 0.9625 0.3750
O ×1 at 0.2835 0.4261 0.3227
O ×1 at 0.7647 0.0418 0.2894
O ×1 at 0.8940 0.3292 0.4004
O ×1 at 0.0900 0.6537 0.5740
O ×1 at 0.1866 0.8369 0.8163
O ×1 at 0.6885 0.5681 0.6480
O ×1 at 0.7533 0.1556 0.7599
O ×1 at 0.8501 0.9747 0.6775
O ×1 at 0.9180 0.5818 0.9157
O ×1 at 0.4547 0.2550 0.6983
O ×1 at 0.1395 0.3465 0.6093
O ×1 at 0.7527 0.9601 0.0293
O ×1 at 0.8111 0.2335 0.0696
Volume 462.9 Å³ per formula unit, formation energy -3671 kJ/mol

### KCu3Tm2Se5
Space group Cmcm (No. 63), 44 atoms in the conventional cell
Cell: a = 4.073 Å, b = 14.233 Å, c = 16.662 Å
K ×4 at 0.0000 0.0621 0.7500
Tm ×8 at 0.0000 0.1909 0.4056
Cu ×8 at 0.0000 0.4155 0.4701
Cu ×4 at 0.5000 0.1592 0.2500
Se ×4 at 0.0000 0.2529 0.2500
Se ×8 at 0.5000 0.0591 0.3801
Se ×8 at 0.0000 0.1685 0.5716
Volume 241.5 Å³ per formula unit, formation energy -1437 kJ/mol